# Crystal structures (calculated, ±3 kJ/mol per atom)

### Li2Mn3B3O9
Space group P1 (No. 1), 34 atoms in the conventional cell
Cell: a = 5.724 Å, b = 8.096 Å, c = 8.893 Å, α = 112.40 °, β = 102.30 °, γ = 102.01 °
Li ×1 at 0.0402 0.3844 0.2245; neighbours 4 O at 1.88–1.95 Å
Li ×1 at 0.3989 0.7162 0.8868; neighbours 4 O at 1.90–2.01 Å
Li ×1 at 0.9208 0.6187 0.7726; neighbours 4 O at 1.86–2.05 Å
Li ×1 at 0.7194 0.0605 0.5583; neighbours 4 O at 1.89–2.02 Å
Mn ×1 at 0.2402 0.9933 0.7885; neighbours 5 O at 2.02–2.31 Å
Mn ×1 at 0.1221 0.3711 0.8885; neighbours 5 O at 2.09–2.24 Å
Mn ×1 at 0.4415 0.6902 0.5469; neighbours 5 O at 1.92–2.04 Å
Mn ×1 at 0.5470 0.3000 0.4370; neighbours 5 O at 2.02–2.25 Å
Mn ×1 at 0.8728 0.6363 0.1314; neighbours 5 O at 2.04–2.19 Å
Mn ×1 at 0.7679 0.0165 0.1947; neighbours 5 O at 1.90–2.07 Å
B ×1 at 0.1076 0.3636 0.5409; neighbours 3 O at 1.36–1.41 Å
B ×1 at 0.2175 0.9547 0.1055; neighbours 3 O at 1.35–1.40 Å
B ×1 at 0.4387 0.7034 0.2295; neighbours 3 O at 1.36–1.41 Å
B ×1 at 0.5690 0.3176 0.7864; neighbours 3 O at 1.36–1.39 Å
B ×1 at 0.7852 0.0297 0.8807; neighbours 3 O at 1.37 Å
B ×1 at 0.8940 0.6326 0.4626; neighbours 3 O at 1.34–1.41 Å
O ×1 at 0.1527 0.8520 0.9336; neighbours 1 B at 1.35 Å, 2 Li at 1.86–1.98 Å, 1 Mn at 2.09 Å
O ×1 at 0.1393 0.7559 0.5526; neighbours 1 B at 1.39 Å, 2 Mn at 1.92–2.09 Å
O ×1 at 0.0507 0.9287 0.1949; neighbours 1 B at 1.40 Å, 2 Mn at 1.90–2.17 Å
O ×1 at 0.1729 0.4783 0.7123; neighbours 1 B at 1.36 Å, 2 Li at 1.90–2.05 Å, 1 Mn at 2.10 Å
O ×1 at 0.2461 0.4174 0.4450; neighbours 1 B at 1.41 Å, 1 Li at 1.95 Å, 2 Mn at 1.99–2.14 Å
O ×1 at 0.2172 0.5558 0.1496; neighbours 1 B at 1.37 Å, 1 Li at 1.95 Å, 2 Mn at 2.10–2.19 Å
O ×1 at 0.5714 0.8723 0.8018; neighbours 1 B at 1.38 Å, 1 Li at 1.92 Å, 2 Mn at 2.04–2.31 Å
O ×1 at 0.4295 0.2709 0.8815; neighbours 1 B at 1.38 Å, 2 Mn at 2.02–2.09 Å
O ×1 at 0.5394 0.8049 0.4032; neighbours 1 B at 1.36 Å, 1 Li at 1.89 Å, 1 Mn at 1.95 Å
O ×1 at 0.5034 0.2097 0.6147; neighbours 1 B at 1.36 Å, 1 Li at 1.91 Å, 1 Mn at 2.02 Å
O ×1 at 0.5644 0.7521 0.1253; neighbours 1 B at 1.41 Å, 2 Mn at 1.99–2.17 Å, 1 Li at 2.01 Å
O ×1 at 0.4605 0.0792 0.1992; neighbours 1 B at 1.39 Å, 2 Mn at 1.93–2.05 Å
O ×1 at 0.7865 0.4737 0.8736; neighbours 1 B at 1.39 Å, 1 Li at 1.87 Å, 2 Mn at 2.04–2.24 Å
O ×1 at 0.7373 0.6115 0.5619; neighbours 1 B at 1.41 Å, 1 Li at 1.92 Å, 2 Mn at 1.93–2.23 Å
O ×1 at 0.8112 0.5211 0.2937; neighbours 1 B at 1.34 Å, 1 Li at 1.94 Å, 1 Mn at 2.04 Å
O ×1 at 0.9086 0.0847 0.7821; neighbours 1 B at 1.38 Å, 1 Li at 1.97 Å, 2 Mn at 2.10–2.17 Å
O ×1 at 0.8936 0.2082 0.4521; neighbours 1 B at 1.38 Å, 1 Li at 2.02 Å, 2 Mn at 2.07–2.25 Å
O ×1 at 0.8689 0.1342 0.0562; neighbours 1 B at 1.37 Å, 1 Li at 1.88 Å, 1 Mn at 1.93 Å
Volume 176.3 Å³ per formula unit, formation energy -3955 kJ/mol

---

### LiMn2B2O6
Space group P1 (No. 1), 66 atoms in the conventional cell
Cell: a = 5.188 Å, b = 10.102 Å, c = 13.739 Å, α = 90.39 °, β = 100.35 °, γ = 91.66 °
Li: neighbours 4 O at 1.84–2.26 Å
Mn: neighbours 5 O at 1.88–2.27 Å
B: neighbours 3 O at 1.33–1.42 Å
O: neighbours 1 B at 1.33–1.42 Å, 1 to 2 Mn at 1.88–2.27 Å, 0 to 1 Li at 1.84–2.26 Å
Volume 118.0 Å³ per formula unit, formation energy -2517 kJ/mol

---

### Li5Mn6B6O18
Space group P1 (No. 1), 35 atoms in the conventional cell
Cell: a = 5.107 Å, b = 7.813 Å, c = 9.518 Å, α = 75.30 °, β = 76.17 °, γ = 88.27 °
Li ×1 at 0.2349 0.0012 0.6955; neighbours 4 O at 1.87–2.05 Å
Li ×1 at 0.0890 0.3296 0.6430; neighbours 4 O at 1.88–1.97 Å
Li ×1 at 0.4348 0.6428 0.9866; neighbours 4 O at 1.90–1.97 Å
Li ×1 at 0.9104 0.6662 0.3547; neighbours 4 O at 1.91–2.00 Å
Li ×1 at 0.7624 0.9874 0.3138; neighbours 4 O at 1.90–2.05 Å
Mn ×1 at 0.6653 0.0859 0.8446; neighbours 5 O at 2.06–2.29 Å
Mn ×1 at 0.6545 0.2505 0.4948; neighbours 5 O at 2.08–2.29 Å
Mn ×1 at 0.9864 0.5834 0.8288; neighbours 5 O at 1.90–2.02 Å
Mn ×1 at 0.0130 0.4052 0.1658; neighbours 5 O at 2.03–2.38 Å
Mn ×1 at 0.3477 0.7491 0.5060; neighbours 5 O at 2.02–2.20 Å
Mn ×1 at 0.3206 0.9221 0.1633; neighbours 5 O at 2.08–2.31 Å
B ×1 at 0.1327 0.2135 0.9270; neighbours 3 O at 1.36–1.41 Å
B ×1 at 0.2046 0.1300 0.3949; neighbours 3 O at 1.37–1.39 Å
B ×1 at 0.5455 0.4746 0.7240; neighbours 3 O at 1.36–1.40 Å
B ×1 at 0.4569 0.5324 0.2767; neighbours 3 O at 1.35–1.40 Å
B ×1 at 0.7878 0.8569 0.6178; neighbours 3 O at 1.37–1.43 Å
B ×1 at 0.8729 0.7983 0.0573; neighbours 3 O at 1.37–1.39 Å
O ×1 at 0.9892 0.3587 0.9641; neighbours 1 B at 1.41 Å, 2 Mn at 1.90–2.07 Å
O ×1 at 0.3396 0.1553 0.9921; neighbours 1 B at 1.36 Å, 2 Mn at 2.06–2.10 Å
O ×1 at 0.0675 0.1376 0.8251; neighbours 1 B at 1.36 Å, 2 Li at 1.87–1.97 Å, 1 Mn at 2.06 Å
O ×1 at 0.9716 0.1666 0.3432; neighbours 1 B at 1.39 Å, 1 Li at 1.90 Å, 2 Mn at 2.11–2.15 Å
O ×1 at 0.3790 0.0083 0.3440; neighbours 1 B at 1.38 Å, 1 Li at 1.92 Å, 2 Mn at 2.09–2.20 Å
O ×1 at 0.7061 0.3512 0.6692; neighbours 1 B at 1.37 Å, 1 Li at 1.92 Å, 2 Mn at 2.08–2.29 Å
O ×1 at 0.2496 0.2004 0.5053; neighbours 1 B at 1.37 Å, 2 Li at 1.88–2.05 Å, 1 Mn at 2.09 Å
O ×1 at 0.6151 0.5657 0.8149; neighbours 1 B at 1.36 Å, 1 Li at 1.90 Å, 1 Mn at 1.94 Å
O ×1 at 0.2976 0.5088 0.6850; neighbours 1 B at 1.40 Å, 1 Li at 1.96 Å, 2 Mn at 2.01–2.17 Å
O ×1 at 0.6976 0.4901 0.3219; neighbours 1 B at 1.40 Å, 1 Li at 1.91 Å, 2 Mn at 2.13 Å
O ×1 at 0.3949 0.4634 0.1721; neighbours 1 B at 1.35 Å, 1 Li at 1.93 Å, 1 Mn at 2.03 Å
O ×1 at 0.7520 0.7906 0.5038; neighbours 1 B at 1.37 Å, 2 Li at 1.93–2.05 Å, 1 Mn at 2.09 Å
O ×1 at 0.2905 0.6527 0.3371; neighbours 1 B at 1.39 Å, 1 Li at 1.91 Å, 2 Mn at 2.02–2.31 Å
O ×1 at 0.6245 0.9833 0.6666; neighbours 1 B at 1.37 Å, 1 Li at 1.95 Å, 2 Mn at 2.10–2.29 Å
O ×1 at 0.0196 0.8085 0.6760; neighbours 1 B at 1.43 Å, 2 Mn at 1.96–2.16 Å, 1 Li at 1.96 Å
O ×1 at 0.9232 0.8619 0.1701; neighbours 1 B at 1.37 Å, 2 Li at 1.90–2.00 Å, 1 Mn at 2.08 Å
O ×1 at 0.6351 0.8375 0.0119; neighbours 1 B at 1.38 Å, 1 Li at 1.95 Å, 2 Mn at 2.10–2.16 Å
O ×1 at 0.0512 0.6871 0.9916; neighbours 1 B at 1.39 Å, 1 Li at 1.97 Å, 2 Mn at 2.02–2.38 Å
Volume 356.5 Å³ per formula unit, formation energy -8259 kJ/mol

---

### Li6Mn2B4SO16
Space group Fd-3 (No. 203), 232 atoms in the conventional cell, origin choice 2
Cell: a = 13.035 Å
Li ×48 at 0.3465 0.1250 0.1250; neighbours 6 O at 2.03–2.37 Å
Mn ×16 at 0.7500 0.5000 0.7500; neighbours 6 O at 1.90 Å
B ×32 at 0.2835 0.9665 0.9665; neighbours 3 O at 1.37 Å
S ×8 at 0.8750 0.8750 0.8750; neighbours 4 O at 1.48 Å
O ×32 at 0.8095 0.8095 0.9405; neighbours 1 S at 1.48 Å, 3 Li at 2.37 Å
O ×96 at 0.7863 0.6389 0.7263; neighbours 1 B at 1.37 Å, 1 Mn at 1.90 Å, 2 Li at 2.03–2.26 Å
Volume 276.8 Å³ per formula unit, formation energy -6407 kJ/mol

---

### NaLiB4O7
Space group Fdd2 (No. 43), 208 atoms in the conventional cell
Cell: a = 13.163 Å, b = 14.177 Å, c = 10.106 Å
Na ×16 at 0.1520 0.0103 0.8715; neighbours 9 O at 2.29–3.04 Å
Li ×16 at 0.5023 0.1311 0.8689; neighbours 4 O at 1.92–2.19 Å
B ×16 at 0.4125 0.4745 0.1709; neighbours 4 O at 1.44–1.49 Å
B ×16 at 0.2847 0.1733 0.9028; neighbours 4 O at 1.46–1.51 Å
B ×16 at 0.2058 0.1293 0.3034; neighbours 3 O at 1.35–1.37 Å
B ×16 at 0.8777 0.2936 0.2854; neighbours 3 O at 1.35–1.37 Å
O ×16 at 0.0559 0.1057 0.0844; neighbours 2 B at 1.37–1.49 Å, 2 Na at 2.29–2.84 Å
O ×16 at 0.3678 0.4540 0.5874; neighbours 2 B at 1.37–1.51 Å, 1 Li at 1.92 Å, 1 Na at 2.93 Å
O ×16 at 0.7103 0.1551 0.2961; neighbours 2 B at 1.37–1.48 Å, 1 Li at 1.94 Å, 1 Na at 2.32 Å
O ×16 at 0.6330 0.1947 0.8350; neighbours 2 B at 1.37–1.49 Å, 1 Li at 1.97 Å, 1 Na at 2.39 Å
O ×16 at 0.5429 0.1663 0.2223; neighbours 2 B at 1.35–1.46 Å, 2 Na at 2.36–3.04 Å
O ×16 at 0.4291 0.2019 0.4929; neighbours 2 B at 1.35–1.44 Å, 1 Na at 2.70 Å
O ×8 at 0.5000 0.5000 0.2551; neighbours 2 B at 1.48 Å, 2 Li at 2.19 Å
O ×8 at 0.5000 0.5000 0.7372; neighbours 2 B at 1.46 Å, 2 Na at 2.42 Å
Volume 117.9 Å³ per formula unit, formation energy -3391 kJ/mol

---

### NaLi2BO3
Space group P2_1/c (No. 14), 56 atoms in the conventional cell
Cell: a = 4.885 Å, b = 11.966 Å, c = 9.522 Å, β = 105.94 °
Na ×4 at 0.3500 0.8788 0.1136; neighbours 5 O at 2.26–2.61 Å
Na ×4 at 0.0280 0.1958 0.3228; neighbours 7 O at 2.35–2.59 Å
Li ×4 at 0.7584 0.0035 0.5187; neighbours 4 O at 1.90–1.98 Å
Li ×4 at 0.2229 0.3463 0.1435; neighbours 5 O at 1.92–2.19 Å
Li ×4 at 0.8159 0.6477 0.4420; neighbours 4 O at 1.86–2.07 Å
Li ×4 at 0.5225 0.1021 0.2973; neighbours 4 O at 1.90–1.99 Å
B ×4 at 0.3611 0.7888 0.4233; neighbours 3 O at 1.37–1.39 Å
B ×4 at 0.9546 0.5230 0.7194; neighbours 3 O at 1.37–1.40 Å
O ×4 at 0.8629 0.4925 0.8405; neighbours 1 B at 1.40 Å, 4 Li at 1.90–1.99 Å, 1 Na at 2.41 Å
O ×4 at 0.1664 0.3842 0.3587; neighbours 1 B at 1.38 Å, 2 Li at 1.91–2.19 Å, 3 Na at 2.31–2.61 Å
O ×4 at 0.4662 0.7646 0.8194; neighbours 1 B at 1.39 Å, 3 Li at 1.95–2.07 Å, 2 Na at 2.47–2.55 Å
O ×4 at 0.8927 0.2416 0.5523; neighbours 1 B at 1.37 Å, 2 Li at 1.92 Å, 3 Na at 2.36–2.59 Å
O ×4 at 0.4761 0.1259 0.4960; neighbours 1 B at 1.39 Å, 4 Li at 1.91–2.14 Å, 1 Na at 2.50 Å
O ×4 at 0.8245 0.5348 0.3087; neighbours 1 B at 1.37 Å, 2 Li at 1.86–1.90 Å, 2 Na at 2.26–2.51 Å
Volume 66.9 Å³ per formula unit, formation energy -1651 kJ/mol

---

### Na4Li5B3O9
Space group C2/c (No. 15), 84 atoms in the conventional cell
Cell: a = 12.338 Å, b = 7.278 Å, c = 9.703 Å, β = 107.53 °
Na ×8 at 0.3790 0.7425 0.4843; neighbours 8 O at 2.25–2.75 Å
Na ×8 at 0.7214 0.0552 0.7846; neighbours 6 O at 2.34–2.81 Å
Li ×8 at 0.9543 0.0317 0.8603; neighbours 4 O at 1.86–2.02 Å
Li ×4 at 0.5000 0.2230 0.7500; neighbours 6 O at 2.01–2.42 Å
Li ×8 at 0.4074 0.8899 0.9886; neighbours 4 O at 1.88–1.99 Å
B ×4 at 0.5000 0.8957 0.7500; neighbours 3 O at 1.37 Å
B ×8 at 0.8323 0.9155 0.5959; neighbours 3 O at 1.37–1.40 Å
O ×8 at 0.5875 0.6207 0.4760; neighbours 1 B at 1.40 Å, 4 Li at 1.92–2.42 Å, 3 Na at 2.69–2.81 Å
O ×8 at 0.4723 0.9951 0.8552; neighbours 1 B at 1.38 Å, 3 Li at 1.88–2.03 Å, 3 Na at 2.41–2.73 Å
O ×8 at 0.8541 0.1457 0.2370; neighbours 1 B at 1.39 Å, 2 Li at 1.93–2.01 Å, 3 Na at 2.34–2.43 Å
O ×8 at 0.2637 0.9858 0.4717; neighbours 1 B at 1.37 Å, 1 Li at 1.95 Å, 4 Na at 2.25–2.57 Å
O ×4 at 0.5000 0.7074 0.7500; neighbours 1 B at 1.37 Å, 2 Li at 1.86 Å, 2 Na at 2.57 Å
Volume 207.7 Å³ per formula unit, formation energy -4887 kJ/mol

---

### NaLi2BP2O8
Space group P-1 (No. 2), 28 atoms in the conventional cell
Cell: a = 5.400 Å, b = 7.343 Å, c = 7.943 Å, α = 76.73 °, β = 70.85 °, γ = 87.48 °
Na ×2 at 0.7458 0.1183 0.7437; neighbours 7 O at 2.33–2.85 Å
Li ×2 at 0.6910 0.4982 0.8577; neighbours 4 O at 1.89–1.96 Å
Li ×2 at 0.1428 0.5326 0.5964; neighbours 4 O at 1.86–2.04 Å
B ×2 at 0.2511 0.9527 0.7662; neighbours 4 O at 1.46–1.48 Å
P ×2 at 0.3777 0.2267 0.4532; neighbours 4 O at 1.49–1.57 Å
P ×2 at 0.1458 0.2499 0.9459; neighbours 4 O at 1.50–1.58 Å
O ×2 at 0.0326 0.8163 0.8507; neighbours 1 B at 1.46 Å, 1 P at 1.56 Å, 1 Na at 2.78 Å
O ×2 at 0.4960 0.1378 0.2832; neighbours 1 B at 1.47 Å, 1 P at 1.57 Å, 1 Na at 2.42 Å
O ×2 at 0.9872 0.3344 0.8240; neighbours 1 P at 1.51 Å, 2 Li at 1.94–2.00 Å, 1 Na at 2.41 Å
O ×2 at 0.2007 0.3794 0.4039; neighbours 1 P at 1.51 Å, 3 Li at 1.94–2.04 Å
O ×2 at 0.2752 0.0648 0.8935; neighbours 1 B at 1.48 Å, 1 P at 1.58 Å, 2 Na at 2.43–2.85 Å
O ×2 at 0.3566 0.3763 0.9444; neighbours 1 P at 1.50 Å, 2 Li at 1.89–1.94 Å
O ×2 at 0.1966 0.0676 0.6063; neighbours 1 B at 1.46 Å, 1 P at 1.57 Å, 1 Na at 2.37 Å
O ×2 at 0.5874 0.2855 0.5161; neighbours 1 P at 1.49 Å, 1 Li at 1.86 Å, 1 Na at 2.33 Å
Volume 144.7 Å³ per formula unit, formation energy -3588 kJ/mol